## Crystal structure (calculated, from a machine-learned potential, ±3 kJ/mol per atom)

### Gd2As4O11
Space group C2/c (No. 15), 68 atoms in the conventional cell
Cell: a = 12.172 Å, b = 5.241 Å, c = 16.304 Å, β = 98.84 °
Gd ×8; neighbours 8 O at 2.25–2.66 Å
As ×8; neighbours 4 O at 1.63–1.73 Å
As ×8; neighbours 3 O at 1.74–2.01 Å
O ×8; neighbours 1 As at 1.63 Å, 1 Gd at 2.35 Å
O ×8; neighbours 2 As at 1.70–2.01 Å, 1 Gd at 2.66 Å
O ×8; neighbours 1 As at 1.75 Å, 2 Gd at 2.29–2.36 Å
O ×8; neighbours 1 As at 1.68 Å, 2 Gd at 2.44–2.51 Å
O ×8; neighbours 1 As at 1.74 Å, 2 Gd at 2.25–2.47 Å
O ×4; neighbours 2 As at 1.73 Å
Volume 256.9 Å³ per formula unit, formation energy -3612 kJ/mol